# Crystal structures (calculated, ±0.05 eV/atom)

TbI3O9
Space group P2_1/c (No. 14), 52 atoms in the conventional cell
Cell: a = 7.077 Å, b = 8.457 Å, c = 13.311 Å, β = 99.55 °
Tb ×4 at 0.1718 0.2452 0.6450; neighbours 8 O at 2.25–2.53 Å
I ×4 at 0.1653 0.7091 0.6121; neighbours 3 O at 1.80 Å
I ×4 at 0.2703 0.4800 0.8910; neighbours 3 O at 1.79–1.82 Å
I ×4 at 0.3303 0.9597 0.8582; neighbours 3 O at 1.78–1.81 Å
O ×4 at 0.1553 0.5285 0.6837; neighbours 1 I at 1.81 Å, 1 Tb at 2.46 Å
O ×4 at 0.3648 0.6696 0.5478; neighbours 1 I at 1.80 Å
O ×4 at 0.9668 0.6681 0.5123; neighbours 1 I at 1.80 Å, 1 Tb at 2.28 Å
O ×4 at 0.2311 0.2914 0.8253; neighbours 1 I at 1.82 Å, 1 Tb at 2.40 Å
O ×4 at 0.1496 0.6916 0.3250; neighbours 1 I at 1.81 Å, 1 Tb at 2.43 Å
O ×4 at 0.5317 0.6694 0.3676; neighbours 1 I at 1.78 Å, 1 Tb at 2.25 Å
O ×4 at 0.3419 0.4685 0.2316; neighbours 1 I at 1.81 Å, 1 Tb at 2.36 Å
O ×4 at 0.3229 0.0764 0.5227; neighbours 1 I at 1.79 Å, 1 Tb at 2.53 Å
O ×4 at 0.0213 0.9734 0.3884; neighbours 1 I at 1.80 Å, 1 Tb at 2.30 Å
Volume 196.4 Å³ per formula unit, formation energy -1.097 eV/atom

---

LiMnF3
Space group P-3 (No. 147), 30 atoms in the conventional cell
Cell: a = 5.149 Å, c = 15.128 Å
Li ×2 at 0.0000 0.0000 0.8290; neighbours 6 F at 1.88–2.14 Å
Li ×2 at 0.6667 0.3333 0.6400; neighbours 6 F at 1.93–2.22 Å
Li ×2 at 0.0000 0.0000 0.6737; neighbours 6 F at 1.93–2.01 Å
Mn ×2 at 0.6667 0.3333 0.3248; neighbours 6 F at 2.10–2.15 Å
Mn ×2 at 0.6667 0.3333 0.8440; neighbours 6 F at 2.00–2.28 Å
Mn ×1 at 0.0000 0.0000 0.5000; neighbours 6 F at 2.13 Å
Mn ×1 at 0.0000 0.0000 0.0000; neighbours 6 F at 2.11 Å
F ×6 at 0.3130 0.0051 0.4067; neighbours 2 Li at 1.93–2.01 Å, 2 Mn at 2.13–2.15 Å
F ×6 at 0.3359 0.0304 0.7392; neighbours 3 Li at 1.93–2.22 Å, 2 Mn at 2.10–2.28 Å
F ×6 at 0.2985 0.2893 0.9026; neighbours 1 Li at 1.88 Å, 2 Mn at 2.00–2.11 Å
Volume 57.9 Å³ per formula unit, formation energy -2.993 eV/atom

---

Mg14TiNb
Space group Amm2 (No. 38), 32 atoms in the conventional cell
Cell: a = 10.108 Å, b = 6.122 Å, c = 11.124 Å
Mg ×2 at 0.0000 0.5000 0.6667; neighbours 12 Mg at 3.06–3.19 Å
Mg ×2 at 0.0000 0.0000 0.6677; neighbours 12 Mg at 3.06–3.18 Å
Mg ×4 at 0.5000 0.7506 0.4220; neighbours 8 Mg at 3.02–3.10 Å, 2 Ti at 3.16–3.19 Å, 2 Nb at 3.17 Å
Mg ×4 at 0.0000 0.7500 0.4182; neighbours 12 Mg at 3.06–3.21 Å
Mg ×8 at 0.2601 0.7524 0.5843; neighbours 10 Mg at 3.02–3.26 Å, 1 Nb at 3.03 Å, 1 Ti at 3.03 Å
Mg ×4 at 0.2552 0.0000 0.3261; neighbours 1 Ti at 3.02 Å, 11 Mg at 3.06–3.25 Å
Mg ×4 at 0.2572 0.5000 0.3265; neighbours 1 Nb at 2.99 Å, 11 Mg at 3.06–3.26 Å
Ti ×2 at 0.5000 0.5000 0.6702; neighbours 10 Mg at 3.02–3.19 Å, 2 Nb at 3.06 Å
Nb ×2 at 0.5000 0.0000 0.6729; neighbours 10 Mg at 2.99–3.18 Å, 2 Ti at 3.06 Å
Volume 344.2 Å³ per formula unit, formation energy 0.106 eV/atom

---

CaFe2As2
Space group I4/mmm (No. 139), 10 atoms in the conventional cell
Cell: a = 3.975 Å, c = 10.408 Å
Ca ×2 at 0.0000 0.0000 0.0000; neighbours 8 As at 3.14 Å, 8 Fe at 3.27 Å, 4 Ca at 3.98 Å
Fe ×4 at 0.5000 0.0000 0.2500; neighbours 4 As at 2.33 Å, 4 Fe at 2.81 Å, 4 Ca at 3.27 Å
As ×4 at 0.0000 0.0000 0.3659; neighbours 4 Fe at 2.33 Å, 1 As at 2.79 Å, 4 Ca at 3.14 Å
Volume 82.2 Å³ per formula unit, formation energy -0.543 eV/atom

---

NdGa6
Space group P4/nbm (No. 125), 14 atoms in the conventional cell, origin choice 2
Cell: a = 5.942 Å, c = 7.590 Å
Nd ×2 at 0.7500 0.2500 0.0000; neighbours 16 Ga at 3.09–3.74 Å, 4 Nd at 4.20 Å
Ga ×4 at 0.7500 0.7500 0.1610; neighbours 5 Ga at 2.44–2.60 Å, 4 Nd at 3.21 Å
Ga ×8 at 0.0624 0.9376 0.3507; neighbours 3 Ga at 2.50–2.60 Å, 2 Nd at 3.09–3.74 Å
Volume 134.0 Å³ per formula unit, formation energy -0.425 eV/atom

---

Li7Cr2P7O24
Space group P2/c (No. 13), 80 atoms in the conventional cell
Cell: a = 14.256 Å, b = 5.045 Å, c = 12.197 Å, β = 100.52 °
Li ×4 at 0.9478 0.7540 0.4813; neighbours 4 O at 1.99–2.08 Å
Li ×4 at 0.8612 0.8295 0.0891; neighbours 4 O at 2.02–2.21 Å
Li ×4 at 0.6354 0.2215 0.3795; neighbours 5 O at 1.84–2.31 Å
Li ×2 at 0.5000 0.6783 0.2500; neighbours 4 O at 2.03–2.07 Å
Cr ×4 at 0.7104 0.6275 0.2598; neighbours 6 O at 1.95–2.04 Å
P ×2 at 0.0000 0.4599 0.2500; neighbours 4 O at 1.49–1.59 Å
P ×4 at 0.8581 0.1276 0.3274; neighbours 4 O at 1.50–1.59 Å
P ×4 at 0.7273 0.3346 0.0279; neighbours 4 O at 1.49–1.59 Å
P ×4 at 0.5824 0.1447 0.1542; neighbours 4 O at 1.47–1.58 Å
O ×4 at 0.9836 0.6076 0.1421; neighbours 1 P at 1.49 Å, 2 Li at 2.07 Å
O ×4 at 0.9143 0.2547 0.2389; neighbours 2 P at 1.59 Å
O ×4 at 0.9246 0.1337 0.4379; neighbours 1 P at 1.50 Å, 3 Li at 1.99–2.21 Å
O ×4 at 0.8280 0.8525 0.2829; neighbours 1 P at 1.52 Å, 1 Cr at 2.00 Å
O ×4 at 0.8185 0.1896 0.0280; neighbours 1 P at 1.49 Å, 2 Li at 2.02–2.05 Å
O ×4 at 0.7709 0.2999 0.3226; neighbours 1 P at 1.51 Å, 1 Cr at 1.95 Å, 1 Li at 2.20 Å
O ×4 at 0.7378 0.5821 0.1027; neighbours 1 P at 1.54 Å, 1 Cr at 2.04 Å, 1 Li at 2.19 Å
O ×4 at 0.6586 0.1333 0.0750; neighbours 2 P at 1.58 Å
O ×4 at 0.6155 0.9173 0.2357; neighbours 1 P at 1.53 Å, 1 Cr at 1.98 Å, 2 Li at 2.07–2.31 Å
O ×4 at 0.6732 0.6066 0.4108; neighbours 1 P at 1.52 Å, 1 Cr at 2.01 Å, 1 Li at 2.03 Å
O ×4 at 0.5971 0.4084 0.2188; neighbours 1 P at 1.54 Å, 1 Cr at 1.95 Å, 2 Li at 2.03–2.15 Å
O ×4 at 0.4831 0.1204 0.0955; neighbours 1 P at 1.47 Å, 1 Li at 1.84 Å
Volume 431.2 Å³ per formula unit, formation energy -2.538 eV/atom

---

Cs4GeO4
Space group P2_1/c (No. 14), 36 atoms in the conventional cell
Cell: a = 7.058 Å, b = 18.793 Å, c = 7.175 Å, β = 117.05 °
Cs ×4 at 0.8103 0.8182 0.7532; neighbours 6 O at 2.83–3.28 Å
Cs ×4 at 0.7704 0.0175 0.7174; neighbours 5 O at 2.84–3.54 Å
Cs ×4 at 0.6995 0.2178 0.7481; neighbours 5 O at 2.80–3.30 Å
Cs ×4 at 0.6886 0.4302 0.6988; neighbours 6 O at 2.96–3.60 Å, 1 Ge at 3.45 Å
Ge ×4 at 0.7624 0.6265 0.7330; neighbours 4 O at 1.77 Å, 1 Cs at 3.45 Å
O ×4 at 0.0054 0.6646 0.9185; neighbours 1 Ge at 1.77 Å, 6 Cs at 3.01–3.54 Å
O ×4 at 0.8025 0.5655 0.5647; neighbours 1 Ge at 1.78 Å, 5 Cs at 2.84–3.14 Å
O ×4 at 0.5860 0.6921 0.5638; neighbours 1 Ge at 1.78 Å, 5 Cs at 2.80–3.27 Å
O ×4 at 0.6300 0.5823 0.8593; neighbours 1 Ge at 1.78 Å, 6 Cs at 2.89–3.60 Å
Volume 211.9 Å³ per formula unit, formation energy -1.873 eV/atom

---

Na14Sc8Si7S5O48
Space group P1 (No. 1), 246 atoms in the conventional cell
Cell: a = 9.012 Å, b = 15.631 Å, c = 21.969 Å, α = 90.40 °, β = 90.34 °, γ = 90.11 °
Na: neighbours 5 to 9 O at 2.25–3.05 Å
Sc: neighbours 6 O at 1.93–2.40 Å
Si: neighbours 4 O at 1.60–1.66 Å
S: neighbours 4 O at 1.45–1.49 Å
O: neighbours 0 to 1 Si at 1.60–1.66 Å, 1 Sc at 1.93–2.40 Å, 0 to 4 Na at 2.25–3.05 Å, 0 to 1 S at 1.45–1.49 Å
Volume 1031.6 Å³ per formula unit, formation energy -2.783 eV/atom